## Relaxed crystal structures (computed, machine-learned potential, ±1.2 kcal/mol per atom)

### ZrRuAs
Space group P-62m (No. 189), 9 atoms in the conventional cell
Cell: a = 6.562 Å, c = 3.892 Å
Zr ×3 at 0.4178 0.4178 0.5000; neighbours 5 As at 2.74–2.77 Å, 6 Ru at 2.95–3.08 Å, 6 Zr at 3.41–3.89 Å
As ×1 at 0.0000 0.0000 0.5000; neighbours 6 Ru at 2.52 Å, 3 Zr at 2.74 Å
As ×2 at 0.6667 0.3333 0.0000; neighbours 3 Ru at 2.53 Å, 6 Zr at 2.77 Å
Ru ×3 at 0.0000 0.2446 0.0000; neighbours 4 As at 2.52 Å, 2 Ru at 2.78 Å, 6 Zr at 2.95–3.08 Å
Volume 48.4 Å³ per formula unit, formation energy -68 kcal/mol
Same arrangement of atoms: ScMnGe, LuAgSi, NaBaBi, ScCuGe

### As4S3
Space group Pnma (No. 62), 28 atoms in the conventional cell
Cell: a = 11.110 Å, b = 9.731 Å, c = 6.558 Å
As ×8 at 0.5698 0.6217 0.2067; neighbours 1 S at 2.23 Å, 2 As at 2.47–2.50 Å
As ×4 at 0.0881 0.2500 0.8915; neighbours 1 S at 2.23 Å, 2 As at 2.47 Å
As ×4 at 0.8143 0.2500 0.1755; neighbours 3 S at 2.24 Å
S ×4 at 0.9855 0.7500 0.7916; neighbours 2 As at 2.23 Å
S ×8 at 0.7024 0.5765 0.4529; neighbours 2 As at 2.23 Å
Volume 177.3 Å³ per formula unit, formation energy -20 kcal/mol

### As8S9
Space group P1 (No. 1), 51 atoms in the conventional cell
Cell: a = 7.408 Å, b = 10.548 Å, c = 17.760 Å, α = 86.29 °, β = 88.65 °, γ = 74.91 °
As ×1 at 0.1158 0.4540 0.8055; neighbours 3 S at 2.23–2.29 Å
As ×1 at 0.5616 0.6900 0.6488; neighbours 2 S at 2.24–2.28 Å, 1 As at 2.44 Å
As ×1 at 0.7087 0.8792 0.4114; neighbours 3 S at 2.25–2.54 Å, 1 As at 2.79 Å
As ×1 at 0.0623 0.6101 0.2041; neighbours 1 As at 2.12 Å
As ×1 at 0.9204 0.1059 0.8469; neighbours 2 S at 2.22–2.31 Å, 1 As at 2.48 Å
As ×1 at 0.9721 0.8527 0.6360; neighbours 2 As at 2.39–2.44 Å
As ×1 at 0.0047 0.0782 0.3901; neighbours 2 S at 2.28 Å, 1 As at 2.56 Å
As ×1 at 0.3757 0.2907 0.9738; neighbours 3 S at 2.26–2.31 Å
As ×1 at 0.9470 0.3945 0.3843; neighbours 3 S at 2.23–2.31 Å
As ×1 at 0.9791 0.1107 0.1793; neighbours 3 S at 2.24–2.31 Å
As ×1 at 0.2289 0.7802 0.0155; neighbours 1 S at 2.27 Å, 2 As at 2.45–2.52 Å
As ×1 at 0.7839 0.2509 0.7358; neighbours 2 S at 2.26 Å, 1 As at 2.48 Å
As ×1 at 0.2498 0.3215 0.6145; neighbours 2 S at 2.25–2.27 Å, 1 As at 2.49 Å
As ×1 at 0.8997 0.7817 0.7638; neighbours 2 S at 2.23–2.26 Å, 2 As at 2.44–2.49 Å
As ×1 at 0.3046 0.5252 0.5499; neighbours 1 S at 2.28 Å, 2 As at 2.48 Å
As ×1 at 0.3467 0.6117 0.1911; neighbours 1 As at 2.12 Å
As ×1 at 0.5762 0.2728 0.2160; neighbours 1 S at 2.33 Å, 2 As at 2.50 Å
As ×1 at 0.4640 0.5974 0.9543; neighbours 2 S at 2.26–2.28 Å, 1 As at 2.52 Å
As ×1 at 0.3916 0.9772 0.2053; neighbours 3 S at 2.22–2.31 Å
As ×1 at 0.4983 0.8751 0.0104; neighbours 2 S at 2.26–2.29 Å, 1 As at 2.45 Å
As ×1 at 0.4920 0.3398 0.3474; neighbours 1 S at 2.29 Å, 2 As at 2.47–2.50 Å
As ×1 at 0.9959 0.6313 0.6057; neighbours 2 As at 2.39–2.48 Å, 1 S at 2.41 Å
As ×1 at 0.6860 0.1153 0.3272; neighbours 4 As at 2.47–2.79 Å
As ×1 at 0.6418 0.6711 0.7824; neighbours 1 S at 2.24 Å, 2 As at 2.44–2.49 Å
S ×1 at 0.2358 0.0974 0.1034; neighbours 2 As at 2.28 Å
S ×1 at 0.0949 0.4335 0.9945; neighbours 1 S at 2.05 Å, 1 As at 2.27 Å
S ×1 at 0.6498 0.4977 0.3582; neighbours 2 As at 2.23–2.29 Å
S ×1 at 0.4309 0.9269 0.4733; neighbours 1 S at 2.07 Å, 1 As at 2.26 Å
S ×1 at 0.7757 0.9366 0.8432; neighbours 2 As at 2.23–2.31 Å
S ×1 at 0.0757 0.1120 0.7389; neighbours 2 As at 2.22–2.27 Å
S ×1 at 0.7805 0.0643 0.0928; neighbours 1 S at 2.07 Å, 1 As at 2.31 Å
S ×1 at 0.6981 0.9253 0.1634; neighbours 1 S at 2.07 Å, 1 As at 2.31 Å
S ×1 at 0.5393 0.4096 0.0311; neighbours 2 As at 2.26–2.28 Å
S ×1 at 0.8268 0.6635 0.4887; neighbours 1 S at 2.06 Å, 2 As at 2.41–2.54 Å
S ×1 at 0.8775 0.3305 0.5028; neighbours 1 S at 2.07 Å, 1 As at 2.26 Å
S ×1 at 0.0281 0.5835 0.4109; neighbours 1 S at 2.06 Å, 1 As at 2.31 Å
S ×1 at 0.8450 0.9934 0.4843; neighbours 2 As at 2.25–2.29 Å
S ×1 at 0.4005 0.3469 0.8469; neighbours 2 As at 2.23–2.31 Å
S ×1 at 0.2962 0.9010 0.9134; neighbours 2 As at 2.26 Å
S ×1 at 0.7037 0.6782 0.9873; neighbours 2 As at 2.26–2.29 Å
S ×1 at 0.1429 0.2119 0.5268; neighbours 1 S at 2.07 Å, 1 As at 2.27 Å
S ×1 at 0.1280 0.6547 0.8386; neighbours 2 As at 2.26 Å
S ×1 at 0.6133 0.1158 0.6999; neighbours 1 S at 2.07 Å, 1 As at 2.26 Å
S ×1 at 0.1375 0.8802 0.3412; neighbours 1 S at 2.09 Å, 1 As at 2.28 Å
S ×1 at 0.3010 0.7930 0.4344; neighbours 2 S at 2.07–2.09 Å
S ×1 at 0.3164 0.1388 0.2837; neighbours 1 As at 2.22 Å
S ×1 at 0.4088 0.5292 0.6692; neighbours 2 As at 2.28 Å
S ×1 at 0.5383 0.1946 0.5920; neighbours 1 S at 2.07 Å, 1 As at 2.25 Å
S ×1 at 0.4208 0.8382 0.7304; neighbours 2 As at 2.24 Å
S ×1 at 0.9501 0.3936 0.9058; neighbours 1 S at 2.05 Å, 1 As at 2.29 Å
S ×1 at 0.8588 0.3265 0.1920; neighbours 2 As at 2.24–2.33 Å
Volume 445.7 Å³ per formula unit, formation energy 22 kcal/mol

### As4S3
Space group Pnma (No. 62), 28 atoms in the conventional cell
Cell: a = 9.035 Å, b = 7.940 Å, c = 10.028 Å
As ×8 at 0.1467 0.0934 0.2812; neighbours 1 S at 2.23 Å, 2 As at 2.48 Å
As ×4 at 0.4776 0.2500 0.0688; neighbours 1 S at 2.23 Å, 2 As at 2.48 Å
As ×4 at 0.8448 0.2500 0.9365; neighbours 3 S at 2.24 Å
S ×4 at 0.6046 0.2500 0.8785; neighbours 2 As at 2.23–2.25 Å
S ×8 at 0.1632 0.9619 0.9158; neighbours 2 As at 2.23 Å
Volume 179.8 Å³ per formula unit, formation energy -20 kcal/mol

* * *

## Relaxed crystal structure (±3 kJ/mol per atom)

As2S3
Space group P2_1/c (No. 14), 20 atoms in the conventional cell
Cell: a = 4.218 Å, b = 9.506 Å, c = 12.131 Å, β = 109.80 °
As ×4 at 0.8737 0.1777 0.5116; neighbours 3 S at 2.25–2.29 Å
As ×4 at 0.5981 0.3079 0.7341; neighbours 3 S at 2.26–2.29 Å
S ×4 at 0.4347 0.2059 0.8772; neighbours 2 As at 2.29 Å
S ×4 at 0.6612 0.1003 0.6509; neighbours 2 As at 2.27 Å
S ×4 at 0.1088 0.1208 0.0986; neighbours 2 As at 2.25 Å
Volume 114.4 Å³ per formula unit, formation energy −88 kJ/mol